# Relaxed crystal structures (computed, ±0.03 eV/atom)

### Li2Ni5O7
Space group C2/m (No. 12), 28 atoms in the conventional cell
Cell: a = 9.150 Å, b = 4.062 Å, c = 6.440 Å, β = 97.84 °
Li ×4 at 0.4369 0.0000 0.2909; neighbours 6 O at 2.03–2.29 Å
Ni ×4 at 0.2139 0.5000 0.1450; neighbours 6 O at 2.00–2.06 Å
Ni ×4 at 0.1400 0.0000 0.4317; neighbours 6 O at 1.98–2.10 Å
Ni ×2 at 0.5000 0.5000 0.0000; neighbours 6 O at 1.88–2.03 Å
O ×4 at 0.1971 0.0000 0.1310; neighbours 5 Ni at 1.88–2.07 Å, 1 Li at 2.29 Å
O ×4 at 0.4331 0.5000 0.2729; neighbours 4 Ni at 1.94–2.10 Å, 2 Li at 2.03 Å
O ×4 at 0.1526 0.5000 0.4309; neighbours 4 Ni at 1.98–2.03 Å, 2 Li at 2.05 Å
O ×2 at 0.5000 0.0000 0.0000; neighbours 4 Ni at 2.03–2.05 Å, 2 Li at 2.03 Å
Volume 118.5 Å³ per formula unit, formation energy -1.399 eV/atom

### Li2Ni3O6
Space group P-1 (No. 2), 11 atoms in the conventional cell
Cell: a = 2.844 Å, b = 5.731 Å, c = 6.456 Å, α = 74.08 °, β = 78.15 °, γ = 87.64 °
Li ×2 at 0.3374 0.1945 0.3072; neighbours 6 O at 2.02–2.35 Å
Ni ×1 at 0.0000 0.0000 0.0000; neighbours 6 O at 1.87–1.88 Å
Ni ×2 at 0.3416 0.6680 0.3313; neighbours 6 O at 1.87–2.10 Å
O ×2 at 0.5075 0.7802 0.0197; neighbours 3 Ni at 1.88–1.90 Å, 1 Li at 2.03 Å
O ×2 at 0.8860 0.9163 0.3069; neighbours 3 Ni at 1.87–2.10 Å, 3 Li at 2.09–2.35 Å
O ×2 at 0.2033 0.5770 0.6387; neighbours 3 Ni at 1.87–2.08 Å, 2 Li at 2.02 Å
Volume 99.0 Å³ per formula unit, formation energy -1.364 eV/atom

### LiNi9O13
Space group Cm (No. 8), 46 atoms in the conventional cell
Cell: a = 9.609 Å, b = 2.839 Å, c = 15.783 Å, β = 100.72 °
Li ×2 at 0.2715 0.5000 0.7811; neighbours 4 O at 1.97–2.15 Å
Ni ×2 at 0.0051 0.5000 0.4977; neighbours 6 O at 1.99–2.05 Å
Ni ×2 at 0.6458 0.0000 0.0462; neighbours 6 O at 1.92–2.07 Å
Ni ×2 at 0.3490 0.0000 0.9611; neighbours 6 O at 1.84–2.01 Å
Ni ×2 at 0.7513 0.0000 0.4105; neighbours 6 O at 1.92–2.19 Å
Ni ×2 at 0.2583 0.0000 0.5828; neighbours 6 O at 1.95–2.15 Å
Ni ×2 at 0.9413 0.0000 0.1261; neighbours 6 O at 1.79–2.01 Å
Ni ×2 at 0.0532 0.0000 0.8699; neighbours 6 O at 1.89–2.37 Å
Ni ×2 at 0.9961 0.0000 0.3323; neighbours 6 O at 1.80–2.13 Å
Ni ×2 at 0.0131 0.0000 0.6625; neighbours 6 O at 1.81–2.10 Å
O ×2 at 0.9906 0.0000 0.0081; neighbours 6 Ni at 2.00–2.37 Å
O ×2 at 0.8831 0.0000 0.2277; neighbours 2 Ni at 1.79 Å
O ×2 at 0.1271 0.0000 0.7672; neighbours 2 Ni at 1.81–1.89 Å, 2 Li at 1.97 Å
O ×2 at 0.8029 0.5000 0.0751; neighbours 5 Ni at 1.93–2.06 Å
O ×2 at 0.2025 0.5000 0.9299; neighbours 5 Ni at 1.99–2.11 Å
O ×2 at 0.0672 0.5000 0.1493; neighbours 3 Ni at 1.86–1.92 Å
O ×2 at 0.4097 0.0000 0.8572; neighbours 3 Ni at 1.84–1.96 Å, 2 Li at 2.15 Å
O ×2 at 0.1061 0.5000 0.3085; neighbours 3 Ni at 1.85–1.92 Å
O ×2 at 0.9012 0.5000 0.6885; neighbours 3 Ni at 1.87–1.95 Å
O ×2 at 0.8885 0.5000 0.3793; neighbours 5 Ni at 1.98–2.06 Å
O ×2 at 0.1216 0.5000 0.6175; neighbours 5 Ni at 1.97–2.08 Å
O ×2 at 0.1298 0.0000 0.4558; neighbours 6 Ni at 2.05–2.15 Å
O ×2 at 0.8809 0.0000 0.5405; neighbours 6 Ni at 2.03–2.19 Å
Volume 211.5 Å³ per formula unit, formation energy -1.011 eV/atom